Relaxed crystal structure (calculated, from a machine-learned potential, ±0.03 eV per atom)

### LiAlAsO4
Space group P1 (No. 1), 7 atoms in the conventional cell
Cell: a = 4.775 Å, b = 4.983 Å, c = 5.002 Å, α = 60.50 °, β = 65.69 °, γ = 77.49 °
Li ×1 at 0.2948 0.3461 0.1875; neighbours 4 O at 1.90–1.96 Å
Al ×1 at 0.0204 0.0344 0.9648; neighbours 4 O at 1.74–1.78 Å
As ×1 at 0.3472 0.7283 0.4847; neighbours 4 O at 1.73–1.84 Å
O ×1 at 0.1061 0.9917 0.6105; neighbours 1 As at 1.73 Å, 1 Al at 1.76 Å, 1 Li at 1.96 Å
O ×1 at 0.2028 0.7226 0.2202; neighbours 1 As at 1.74 Å, 1 Al at 1.78 Å, 1 Li at 1.90 Å
O ×1 at 0.1529 0.3889 0.8595; neighbours 1 Al at 1.76 Å, 1 As at 1.83 Å, 1 Li at 1.92 Å
O ×1 at 0.6258 0.0380 0.1728; neighbours 1 Al at 1.74 Å, 1 As at 1.84 Å, 1 Li at 1.96 Å
Volume 94.4 Å³ per formula unit, formation energy -15.05 eV per formula unit